Crystal structures (calculated, ±0.05 eV/atom)

### LiNdO2
Space group P2_1/c (No. 14), 16 atoms in the conventional cell
Cell: a = 6.512 Å, b = 6.090 Å, c = 6.717 Å, β = 121.02 °
Li ×4 at 0.8132 0.8331 0.2149; neighbours 3 O at 1.86–1.95 Å
Nd ×4 at 0.7236 0.1375 0.7608; neighbours 6 O at 2.29–2.46 Å
O ×4 at 0.5300 0.8062 0.6456; neighbours 1 Li at 1.86 Å, 3 Nd at 2.29–2.38 Å
O ×4 at 0.9461 0.1021 0.1812; neighbours 2 Li at 1.92–1.95 Å, 3 Nd at 2.39–2.46 Å
Volume 57.1 Å³ per formula unit, formation energy -3.084 eV/atom

---

### SrCeN2
Space group I4_1/amd (No. 141), 16 atoms in the conventional cell, origin choice 2
Cell: a = 5.161 Å, c = 10.169 Å
Sr ×4 at 0.0000 0.2500 0.8750; neighbours 6 N at 2.60–2.84 Å
Ce ×4 at 0.5000 0.2500 0.1250; neighbours 6 N at 2.25–2.60 Å
N ×8 at 0.5000 0.7500 0.0960; neighbours 3 Ce at 2.25–2.60 Å, 3 Sr at 2.60–2.84 Å
Volume 67.7 Å³ per formula unit, formation energy -1.259 eV/atom